# Crystal structures (computed, machine-learned potential, ±0.05 eV/atom)

### CaH4N2
Space group P2_1/c (No. 14), 28 atoms in the conventional cell
Cell: a = 6.322 Å, b = 7.199 Å, c = 6.239 Å, β = 109.91 °
Ca ×4 at 0.7499 0.6219 0.4972; neighbours 6 N at 2.45–2.57 Å
H ×4 at 0.5703 0.9705 0.3871; neighbours 1 N at 1.02 Å
H ×4 at 0.3886 0.8147 0.2585; neighbours 1 N at 1.02 Å
H ×4 at 0.1273 0.7597 0.8426; neighbours 1 N at 1.02 Å
H ×4 at 0.0418 0.9077 0.6399; neighbours 1 N at 1.02 Å
N ×4 at 0.5257 0.8844 0.2488; neighbours 2 H at 1.02 Å, 3 Ca at 2.45–2.55 Å
N ×4 at 0.0051 0.8574 0.7761; neighbours 2 H at 1.02 Å, 3 Ca at 2.46–2.57 Å
Volume 66.7 Å³ per formula unit, formation energy -0.634 eV/atom

### NaCaH6NS2O9
Space group Pc (No. 7), 80 atoms in the conventional cell
Cell: a = 7.366 Å, b = 11.121 Å, c = 10.400 Å, β = 105.13 °
Na ×2 at 0.1058 0.5694 0.7180; neighbours 6 O at 2.28–2.47 Å
Na ×2 at 0.8838 0.0677 0.7841; neighbours 6 O at 2.28–2.48 Å
Ca ×2 at 0.4006 0.1499 0.6806; neighbours 7 O at 2.38–2.72 Å, 1 N at 2.55 Å
Ca ×2 at 0.5928 0.6501 0.8184; neighbours 7 O at 2.38–2.77 Å, 1 N at 2.56 Å
H ×2 at 0.1895 0.1992 0.9270; neighbours 1 O at 0.98 Å
H ×2 at 0.0214 0.2476 0.6521; neighbours 1 O at 0.98 Å
H ×2 at 0.9721 0.1428 0.5539; neighbours 1 O at 0.97 Å
H ×2 at 0.1599 0.8871 0.5358; neighbours 1 O at 0.97 Å
H ×2 at 0.3522 0.3532 0.8706; neighbours 1 O at 0.98 Å
H ×2 at 0.4688 0.2539 0.9575; neighbours 1 O at 0.98 Å
H ×2 at 0.6451 0.8497 0.6303; neighbours 1 O at 0.97 Å
H ×2 at 0.8346 0.3856 0.9630; neighbours 1 O at 0.97 Å
H ×2 at 0.7392 0.7320 0.5967; neighbours 1 O at 0.99 Å
H ×2 at 0.0210 0.6435 0.9500; neighbours 1 O at 0.97 Å
H ×2 at 0.9710 0.7473 0.8501; neighbours 1 O at 0.98 Å
H ×2 at 0.9699 0.7240 0.5057; neighbours 1 O at 0.98 Å
S ×2 at 0.2491 0.8760 0.8029; neighbours 3 O at 1.46 Å, 1 N at 1.60 Å
S ×2 at 0.3994 0.4523 0.5441; neighbours 3 O at 1.46 Å, 1 N at 1.60 Å
S ×2 at 0.5910 0.9537 0.9570; neighbours 3 O at 1.46 Å, 1 N at 1.60 Å
S ×2 at 0.7436 0.3764 0.6957; neighbours 3 O at 1.46 Å, 1 N at 1.60 Å
N ×2 at 0.3752 0.9221 0.9436; neighbours 2 S at 1.60 Å, 1 Ca at 2.55 Å
N ×2 at 0.6156 0.4224 0.5557; neighbours 2 S at 1.60 Å, 1 Ca at 2.56 Å
O ×2 at 0.0915 0.1590 0.9587; neighbours 2 H at 0.97 Å, 1 Na at 2.28 Å
O ×2 at 0.0553 0.8846 0.8125; neighbours 1 S at 1.46 Å, 1 Na at 2.37 Å
O ×2 at 0.0585 0.1652 0.6376; neighbours 2 H at 0.97 Å, 1 Ca at 2.45 Å, 1 Na at 2.48 Å
O ×2 at 0.2975 0.7514 0.7804; neighbours 1 S at 1.46 Å, 1 Ca at 2.39 Å, 1 Na at 2.46 Å
O ×2 at 0.2814 0.9530 0.6964; neighbours 1 S at 1.47 Å, 1 Ca at 2.38 Å
O ×2 at 0.3314 0.5144 0.9035; neighbours 1 S at 1.46 Å, 1 Na at 2.28 Å, 1 Ca at 2.77 Å
O ×2 at 0.3735 0.2666 0.8734; neighbours 2 H at 0.98 Å, 1 Ca at 2.44 Å
O ×2 at 0.3014 0.3457 0.5756; neighbours 1 S at 1.47 Å, 1 Ca at 2.46 Å
O ×2 at 0.3794 0.5522 0.6306; neighbours 1 S at 1.46 Å, 1 Ca at 2.42 Å, 1 Na at 2.42 Å
O ×2 at 0.6105 0.0559 0.8730; neighbours 1 S at 1.46 Å, 1 Ca at 2.42 Å, 1 Na at 2.43 Å
O ×2 at 0.6914 0.8490 0.9241; neighbours 1 S at 1.47 Å, 1 Ca at 2.49 Å
O ×2 at 0.6316 0.7627 0.6267; neighbours 2 H at 0.97 Å, 1 Ca at 2.43 Å
O ×2 at 0.6568 0.0146 0.5984; neighbours 1 S at 1.47 Å, 1 Na at 2.28 Å, 1 Ca at 2.72 Å
O ×2 at 0.7124 0.4530 0.8028; neighbours 1 S at 1.47 Å, 1 Ca at 2.38 Å
O ×2 at 0.6973 0.2514 0.7184; neighbours 1 S at 1.46 Å, 1 Ca at 2.40 Å, 1 Na at 2.46 Å
O ×2 at 0.9345 0.6652 0.8661; neighbours 2 H at 0.97 Å, 1 Ca at 2.44 Å, 1 Na at 2.47 Å
O ×2 at 0.9368 0.3858 0.6848; neighbours 1 S at 1.46 Å, 1 Na at 2.37 Å
O ×2 at 0.9041 0.6599 0.5401; neighbours 2 H at 0.97 Å, 1 Na at 2.28 Å
Volume 205.6 Å³ per formula unit, formation energy -1.558 eV/atom

### CaH8N2O10
Space group P2_1/c (No. 14), 168 atoms in the conventional cell
Cell: a = 12.314 Å, b = 9.008 Å, c = 16.373 Å, β = 120.27 °
Ca ×4 at 0.4497 0.9128 0.8662; neighbours 9 O at 2.35–2.87 Å
Ca ×4 at 0.9594 0.9153 0.8673; neighbours 9 O at 2.42–2.83 Å
H ×4 at 0.1913 0.0065 0.8211; neighbours 1 O at 0.97 Å
H ×4 at 0.1741 0.8903 0.7450; neighbours 1 O at 0.97 Å
H ×4 at 0.2715 0.7064 0.8922; neighbours 1 O at 0.98 Å
H ×4 at 0.3954 0.6187 0.9284; neighbours 1 O at 0.97 Å
H ×4 at 0.5891 0.6469 0.8553; neighbours 1 O at 0.97 Å
H ×4 at 0.6346 0.6825 0.9593; neighbours 1 O at 0.97 Å
H ×4 at 0.6751 0.0177 0.8672; neighbours 1 O at 0.98 Å
H ×4 at 0.6495 0.1498 0.9144; neighbours 1 O at 0.97 Å
H ×4 at 0.7091 0.0546 0.7399; neighbours 1 O at 0.97 Å
H ×4 at 0.6835 0.8880 0.7459; neighbours 1 O at 0.98 Å
H ×4 at 0.8219 0.6241 0.8163; neighbours 1 O at 0.97 Å
H ×4 at 0.8986 0.6179 0.9244; neighbours 1 O at 0.96 Å
H ×4 at 0.0858 0.6458 0.8559; neighbours 1 O at 0.98 Å
H ×4 at 0.1466 0.6864 0.9608; neighbours 1 O at 0.97 Å
H ×4 at 0.2262 0.0165 0.9802; neighbours 1 O at 0.98 Å
H ×4 at 0.1567 0.1556 0.9211; neighbours 1 O at 0.97 Å
N ×4 at 0.3825 0.8736 0.6700; neighbours 3 O at 1.24–1.26 Å
N ×4 at 0.4153 0.2401 0.9057; neighbours 3 O at 1.23–1.28 Å
N ×4 at 0.8903 0.8796 0.6700; neighbours 3 O at 1.23–1.27 Å
N ×4 at 0.9165 0.2388 0.9089; neighbours 3 O at 1.23–1.27 Å
O ×4 at 0.4374 0.9889 0.7161; neighbours 1 N at 1.26 Å, 1 Ca at 2.48 Å
O ×4 at 0.3593 0.7743 0.7124; neighbours 1 N at 1.25 Å, 1 Ca at 2.51 Å
O ×4 at 0.3535 0.8590 0.5862; neighbours 1 N at 1.24 Å
O ×4 at 0.4436 0.1254 0.9583; neighbours 1 N at 1.28 Å, 2 Ca at 2.46–2.51 Å
O ×4 at 0.3989 0.2230 0.8249; neighbours 1 N at 1.24 Å, 1 Ca at 2.87 Å
O ×4 at 0.4052 0.3621 0.9353; neighbours 1 N at 1.23 Å
O ×4 at 0.6017 0.7286 0.8981; neighbours 2 H at 0.97 Å, 1 Ca at 2.35 Å
O ×4 at 0.3428 0.6923 0.8827; neighbours 2 H at 0.97 Å, 1 Ca at 2.47 Å
O ×4 at 0.6495 0.0419 0.9133; neighbours 2 H at 0.97 Å, 1 Ca at 2.47 Å
O ×4 at 0.2274 0.9715 0.7835; neighbours 2 H at 0.97 Å, 1 Ca at 2.42 Å
O ×4 at 0.9483 0.9936 0.7176; neighbours 1 N at 1.27 Å, 1 Ca at 2.49 Å
O ×4 at 0.8733 0.7766 0.7134; neighbours 1 N at 1.25 Å, 1 Ca at 2.52 Å
O ×4 at 0.8530 0.8715 0.5847; neighbours 1 N at 1.23 Å
O ×4 at 0.9414 0.1238 0.9606; neighbours 1 N at 1.27 Å, 2 Ca at 2.47–2.50 Å
O ×4 at 0.9047 0.2217 0.8293; neighbours 1 N at 1.25 Å, 1 Ca at 2.83 Å
O ×4 at 0.9047 0.3605 0.9378; neighbours 1 N at 1.23 Å
O ×4 at 0.1253 0.7287 0.9000; neighbours 2 H at 0.97 Å, 1 Ca at 2.49 Å
O ×4 at 0.8601 0.6866 0.8723; neighbours 2 H at 0.96 Å, 1 Ca at 2.42 Å
O ×4 at 0.1542 0.0480 0.9197; neighbours 2 H at 0.97 Å, 1 Ca at 2.42 Å
O ×4 at 0.7343 0.9717 0.7836; neighbours 2 H at 0.97 Å, 1 Ca at 2.45 Å
Volume 196.1 Å³ per formula unit, formation energy -1.128 eV/atom

# Crystal structures (±1.2 kcal/mol per atom)

### CaH8N2O10
Space group Pc (No. 7), 84 atoms in the conventional cell
Cell: a = 6.081 Å, b = 9.119 Å, c = 14.586 Å, β = 107.05 °
Ca ×2 at 0.8236 0.1682 0.3634; neighbours 9 O at 2.34–2.83 Å
Ca ×2 at 0.1800 0.3419 0.6337; neighbours 9 O at 2.42–2.89 Å
H ×2 at 0.2513 0.0300 0.8863; neighbours 1 O at 0.98 Å
H ×2 at 0.5485 0.1095 0.8492; neighbours 1 O at 0.98 Å
H ×2 at 0.9216 0.3911 0.0599; neighbours 1 O at 0.97 Å
H ×2 at 0.8703 0.3553 0.7604; neighbours 1 O at 0.98 Å
H ×2 at 0.1180 0.8512 0.7350; neighbours 1 O at 0.97 Å
H ×2 at 0.5128 0.2737 0.4741; neighbours 1 O at 0.97 Å
H ×2 at 0.3910 0.4432 0.0369; neighbours 1 O at 0.97 Å
H ×2 at 0.6200 0.2290 0.6319; neighbours 1 O at 0.98 Å
H ×2 at 0.0929 0.1132 0.9337; neighbours 1 O at 0.97 Å
H ×2 at 0.4356 0.6446 0.8759; neighbours 1 O at 0.97 Å
H ×2 at 0.9436 0.1926 0.7612; neighbours 1 O at 0.97 Å
H ×2 at 0.6453 0.0665 0.9551; neighbours 1 O at 0.97 Å
H ×2 at 0.4541 0.6171 0.6404; neighbours 1 O at 0.98 Å
H ×2 at 0.7587 0.5346 0.6101; neighbours 1 O at 0.98 Å
H ×2 at 0.0363 0.3093 0.2264; neighbours 1 O at 0.97 Å
H ×2 at 0.4632 0.8938 0.0775; neighbours 1 O at 0.97 Å
N ×2 at 0.5552 0.1146 0.1655; neighbours 3 O at 1.24–1.26 Å
N ×2 at 0.4304 0.6311 0.3373; neighbours 3 O at 1.22–1.27 Å
N ×2 at 0.9733 0.4902 0.4062; neighbours 3 O at 1.24–1.27 Å
N ×2 at 0.0160 0.0191 0.5924; neighbours 3 O at 1.23–1.28 Å
O ×2 at 0.0268 0.3856 0.9394; neighbours 1 N at 1.24 Å
O ×2 at 0.0737 0.2274 0.2705; neighbours 2 H at 0.97 Å, 1 Ca at 2.38 Å
O ×2 at 0.4535 0.0993 0.0791; neighbours 1 N at 1.24 Å
O ×2 at 0.5628 0.6962 0.9195; neighbours 2 H at 0.97 Å, 1 Ca at 2.34 Å
O ×2 at 0.8415 0.4715 0.3239; neighbours 1 N at 1.24 Å, 1 Ca at 2.83 Å
O ×2 at 0.4445 0.4739 0.1034; neighbours 2 H at 0.97 Å, 1 Ca at 2.45 Å
O ×2 at 0.9356 0.1009 0.0606; neighbours 1 N at 1.23 Å
O ×2 at 0.0897 0.9544 0.3824; neighbours 2 H at 0.97 Å, 1 Ca at 2.50 Å
O ×2 at 0.6856 0.9823 0.7119; neighbours 1 N at 1.25 Å, 1 Ca at 2.53 Å
O ×2 at 0.9037 0.2781 0.7201; neighbours 2 H at 0.97 Å, 1 Ca at 2.45 Å
O ×2 at 0.9650 0.8662 0.0403; neighbours 1 N at 1.28 Å, 2 Ca at 2.47 Å
O ×2 at 0.4731 0.7876 0.0832; neighbours 2 H at 0.97 Å, 1 Ca at 2.42 Å
O ×2 at 0.5296 0.7706 0.7099; neighbours 1 N at 1.26 Å, 1 Ca at 2.49 Å
O ×2 at 0.5101 0.3588 0.9245; neighbours 1 N at 1.22 Å
O ×2 at 0.3098 0.5241 0.2975; neighbours 1 N at 1.26 Å, 1 Ca at 2.59 Å
O ×2 at 0.9210 0.4495 0.1153; neighbours 2 H at 0.97 Å, 1 Ca at 2.43 Å
O ×2 at 0.0519 0.6224 0.9562; neighbours 1 N at 1.27 Å, 2 Ca at 2.50 Å
O ×2 at 0.5688 0.0253 0.8925; neighbours 2 H at 0.97 Å, 1 Ca at 2.46 Å
O ×2 at 0.4635 0.2687 0.7823; neighbours 1 N at 1.27 Å, 1 Ca at 2.43 Å
O ×2 at 0.1485 0.9659 0.1748; neighbours 1 N at 1.24 Å, 1 Ca at 2.89 Å
Volume 193.3 Å³ per formula unit, formation energy -546 kcal/mol

### CaH4N6O2
Space group P2_1/c (No. 14), 52 atoms in the conventional cell
Cell: a = 7.839 Å, b = 6.053 Å, c = 11.842 Å, β = 111.94 °
Ca ×4 at 0.1704 0.2538 0.9876; neighbours 4 O at 2.48–2.56 Å, 5 N at 2.48–3.17 Å
H ×4 at 0.9271 0.3010 0.1266; neighbours 1 O at 0.99 Å
H ×4 at 0.0911 0.4552 0.1985; neighbours 1 O at 0.98 Å
H ×4 at 0.1851 0.9760 0.1931; neighbours 1 O at 0.98 Å
H ×4 at 0.2290 0.8096 0.1083; neighbours 1 O at 0.99 Å
N ×4 at 0.2009 0.9312 0.8549; neighbours 1 N at 1.19 Å, 1 Ca at 2.57 Å
N ×4 at 0.3593 0.5813 0.0995; neighbours 1 N at 1.17 Å, 1 Ca at 2.53 Å
N ×4 at 0.3595 0.9009 0.8737; neighbours 2 N at 1.16–1.19 Å, 1 Ca at 3.17 Å
N ×4 at 0.5195 0.5958 0.1287; neighbours 2 N at 1.17 Å
N ×4 at 0.5138 0.8765 0.8919; neighbours 1 N at 1.16 Å, 1 Ca at 2.48 Å
N ×4 at 0.6798 0.6071 0.1577; neighbours 1 N at 1.17 Å, 1 Ca at 2.56 Å
O ×4 at 0.0122 0.4114 0.1155; neighbours 2 H at 0.98 Å, 2 Ca at 2.48–2.52 Å
O ×4 at 0.1363 0.9190 0.1095; neighbours 2 H at 0.98 Å, 2 Ca at 2.48–2.56 Å
Volume 130.3 Å³ per formula unit, formation energy -158 kcal/mol

### CaH16P3N3O12
Space group P2_1/c (No. 14), 140 atoms in the conventional cell
Cell: a = 6.936 Å, b = 18.752 Å, c = 11.210 Å, β = 114.61 °
Ca ×4 at 0.4104 0.3216 0.0119; neighbours 6 O at 2.31–2.37 Å
P ×4 at 0.6173 0.8243 0.1948; neighbours 4 O at 1.49–1.59 Å
P ×4 at 0.5500 0.9673 0.2670; neighbours 4 O at 1.51–1.65 Å
P ×4 at 0.9735 0.2063 0.5864; neighbours 4 O at 1.51–1.64 Å
H ×4 at 0.8392 0.3471 0.3319; neighbours 1 N at 1.02 Å
H ×4 at 0.6968 0.5891 0.2440; neighbours 1 O at 0.98 Å
H ×4 at 0.6993 0.1053 0.2408; neighbours 1 N at 1.03 Å
H ×4 at 0.5914 0.1876 0.2369; neighbours 1 N at 1.02 Å
H ×4 at 0.1562 0.8284 0.6632; neighbours 1 N at 1.04 Å
H ×4 at 0.1790 0.3373 0.7303; neighbours 1 O at 0.98 Å
H ×4 at 0.2249 0.8226 0.8225; neighbours 1 N at 1.03 Å
H ×4 at 0.2070 0.5113 0.8133; neighbours 1 N at 1.03 Å
H ×4 at 0.9523 0.3407 0.4954; neighbours 1 N at 1.03 Å
H ×4 at 0.2263 0.9989 0.8895; neighbours 1 O at 0.97 Å
H ×4 at 0.9838 0.5891 0.5816; neighbours 1 N at 1.04 Å
H ×4 at 0.2376 0.4876 0.9646; neighbours 1 N at 1.03 Å
H ×4 at 0.0075 0.0088 0.6520; neighbours 1 N at 1.04 Å
H ×4 at 0.1806 0.5725 0.9137; neighbours 1 N at 1.03 Å
H ×4 at 0.9055 0.6731 0.5891; neighbours 1 N at 1.02 Å
H ×4 at 0.7793 0.5021 0.4708; neighbours 1 O at 0.98 Å
N ×4 at 0.7235 0.1598 0.2461; neighbours 4 H at 1.02 Å
N ×4 at 0.0261 0.6428 0.5862; neighbours 4 H at 1.02–1.04 Å
N ×4 at 0.1534 0.5199 0.8855; neighbours 4 H at 1.03 Å
O ×4 at 0.7288 0.0132 0.2671; neighbours 1 P at 1.51 Å
O ×4 at 0.6633 0.5036 0.2928; neighbours 1 P at 1.51 Å
O ×4 at 0.3967 0.2078 0.9300; neighbours 1 P at 1.49 Å, 1 Ca at 2.31 Å
O ×4 at 0.2915 0.3657 0.7964; neighbours 2 H at 0.98 Å, 1 Ca at 2.35 Å
O ×4 at 0.5265 0.9027 0.1624; neighbours 2 P at 1.58–1.65 Å
O ×4 at 0.4043 0.4323 0.1023; neighbours 1 P at 1.51 Å, 1 Ca at 2.32 Å
O ×4 at 0.5140 0.7865 0.2704; neighbours 1 P at 1.50 Å, 1 Ca at 2.37 Å
O ×4 at 0.1383 0.1619 0.7142; neighbours 2 P at 1.59–1.64 Å
O ×4 at 0.2328 0.6677 0.9441; neighbours 1 P at 1.51 Å, 1 Ca at 2.32 Å
O ×4 at 0.9430 0.8020 0.5178; neighbours 1 P at 1.51 Å, 1 Ca at 2.36 Å
O ×4 at 0.9738 0.2830 0.6286; neighbours 1 P at 1.51 Å
O ×4 at 0.8647 0.5056 0.5652; neighbours 2 H at 0.97 Å
Volume 331.4 Å³ per formula unit, formation energy -1201 kcal/mol